## Relaxed crystal structures (computed, machine-learned potential, ±1.2 kcal/mol per atom)

GdCuCd
Space group P-62m (No. 189), 9 atoms in the conventional cell
Cell: a = 7.424 Å, c = 3.941 Å
Gd ×3 at 0.5881 0.0000 0.5000; neighbours 5 Cu at 2.98–3.06 Å, 6 Cd at 3.20–3.32 Å, 6 Gd at 3.88–3.94 Å
Cd ×3 at 0.2488 0.0000 0.0000; neighbours 4 Cu at 2.70–2.84 Å, 6 Gd at 3.20–3.32 Å, 2 Cd at 3.20 Å
Cu ×1 at 0.0000 0.0000 0.5000; neighbours 6 Cd at 2.70 Å, 3 Gd at 3.06 Å
Cu ×2 at 0.3333 0.6667 0.0000; neighbours 3 Cd at 2.84 Å, 6 Gd at 2.98 Å
Volume 62.7 Å³ per formula unit, formation energy -21 kcal/mol

Mn2Ti4O
Space group F-43m (No. 216), 112 atoms in the conventional cell
Cell: a = 11.366 Å
Ti ×24 at 0.3153 0.5000 0.5000; neighbours 2 O at 2.12 Å, 4 Mn at 2.74–2.96 Å, 2 Ti at 2.96 Å
Ti ×24 at 0.9395 0.2500 0.2500; neighbours 2 O at 2.14 Å, 2 Ti at 2.69 Å, 4 Mn at 2.90–2.92 Å
Ti ×16 at 0.5834 0.4166 0.0834; neighbours 3 Mn at 2.52 Å, 9 Ti at 2.68–2.96 Å
Mn ×16 at 0.3713 0.6287 0.8713; neighbours 3 Mn at 2.38 Å, 9 Ti at 2.52–2.96 Å
Mn ×16 at 0.1703 0.8297 0.6703; neighbours 6 Mn at 2.38–2.56 Å, 6 Ti at 2.74–2.92 Å
O ×16 at 0.3752 0.6248 0.3752; neighbours 6 Ti at 2.12–2.14 Å
Volume 91.8 Å³ per formula unit, formation energy -141 kcal/mol

CeBi2SeO4
Space group P4/mmm (No. 123), 8 atoms in the conventional cell
Cell: a = 3.845 Å, c = 8.786 Å
Ce ×1 at 0.0000 0.0000 0.0000; neighbours 8 O at 2.34 Å
Bi ×2 at 0.5000 0.5000 0.2960; neighbours 4 O at 2.30 Å, 4 Se at 3.26 Å
Se ×1 at 0.0000 0.0000 0.5000; neighbours 8 Bi at 3.26 Å
O ×4 at 0.0000 0.5000 0.1527; neighbours 2 Bi at 2.30 Å, 2 Ce at 2.34 Å
Volume 129.9 Å³ per formula unit, formation energy -367 kcal/mol


InGeN2
Space group Pbca (No. 61), 64 atoms in the conventional cell
Cell: a = 5.702 Å, b = 10.532 Å, c = 13.938 Å
In ×8; neighbours 4 N at 2.17–2.90 Å, 1 In at 2.83 Å
In ×8; neighbours 4 N at 2.22–2.39 Å, 1 In at 2.83 Å
Ge ×8; neighbours 4 N at 1.83–1.89 Å
Ge ×8; neighbours 4 N at 1.84–1.91 Å
N ×8; neighbours 2 Ge at 1.85 Å, 2 In at 2.23–2.45 Å
N ×8; neighbours 2 Ge at 1.88–1.91 Å, 2 In at 2.17–2.39 Å
N ×8; neighbours 2 Ge at 1.83 Å, 2 In at 2.24–2.90 Å
N ×8; neighbours 2 Ge at 1.89 Å, 2 In at 2.22–2.33 Å
Volume 52.3 Å³ per formula unit, formation energy 7 kcal/mol

BeMn2O4
Space group Pnma (No. 62), 28 atoms in the conventional cell
Cell: a = 10.218 Å, b = 5.762 Å, c = 4.535 Å
Mn ×4; neighbours 6 O at 1.89–1.94 Å
Mn ×4; neighbours 6 O at 2.07–2.24 Å
Be ×4; neighbours 4 O at 1.60–1.71 Å
O ×4; neighbours 1 Be at 1.71 Å, 3 Mn at 1.90–2.10 Å
O ×4; neighbours 1 Be at 1.60 Å, 3 Mn at 1.94–2.24 Å
O ×8; neighbours 1 Be at 1.62 Å, 3 Mn at 1.89–2.20 Å
Volume 66.8 Å³ per formula unit, formation energy -373 kcal/mol

Co3SnC12ClO12
Space group P2_1/c (No. 14), 116 atoms in the conventional cell
Cell: a = 7.960 Å, b = 15.856 Å, c = 16.034 Å, β = 104.73 °
Co ×4; neighbours 4 C at 1.79–1.81 Å, 1 Sn at 2.60 Å
Co ×4; neighbours 4 C at 1.79–1.81 Å
Co ×4; neighbours 4 C at 1.80 Å, 1 Sn at 2.59 Å
Sn ×4; neighbours 1 Cl at 2.40 Å, 2 Co at 2.59 Å
C ×4; neighbours 1 O at 1.14 Å, 1 Co at 1.81 Å
C ×4; neighbours 1 O at 1.14 Å, 1 Co at 1.80 Å
C ×4; neighbours 1 O at 1.14 Å, 1 Co at 1.79 Å
C ×4; neighbours 1 O at 1.14 Å, 1 Co at 1.80 Å
C ×4; neighbours 1 O at 1.14 Å, 1 Co at 1.80 Å
C ×4; neighbours 1 O at 1.14 Å, 1 Co at 1.80 Å
C ×4; neighbours 1 O at 1.13 Å, 1 Co at 1.81 Å
C ×4; neighbours 1 O at 1.14 Å, 1 Co at 1.79 Å
C ×4; neighbours 1 O at 1.14 Å, 1 Co at 1.81 Å
C ×4; neighbours 1 O at 1.14 Å, 1 Co at 1.80 Å
C ×4; neighbours 1 O at 1.13 Å, 1 Co at 1.81 Å
C ×4; neighbours 1 O at 1.14 Å, 1 Co at 1.80 Å
Cl ×4; neighbours 1 Sn at 2.40 Å
O ×4; neighbours 1 C at 1.14 Å
O ×4; neighbours 1 C at 1.14 Å
O ×4; neighbours 1 C at 1.14 Å
O ×4; neighbours 1 C at 1.14 Å
O ×4; neighbours 1 C at 1.14 Å
O ×4; neighbours 1 C at 1.14 Å
O ×4; neighbours 1 C at 1.13 Å
O ×4; neighbours 1 C at 1.14 Å
O ×4; neighbours 1 C at 1.14 Å
O ×4; neighbours 1 C at 1.14 Å
O ×4; neighbours 1 C at 1.13 Å
O ×4; neighbours 1 C at 1.14 Å
Volume 489.3 Å³ per formula unit, formation energy -510 kcal/mol

NdV2Fe5Co5
Space group Imm2 (No. 44), 26 atoms in the conventional cell
Cell: a = 4.692 Å, b = 8.521 Å, c = 8.422 Å
Nd ×2; neighbours 8 Co at 3.01–3.08 Å, 2 V at 3.03–3.06 Å, 10 Fe at 3.04–3.24 Å, 2 Nd at 4.69 Å
V ×2; neighbours 1 V at 2.33 Å, 6 Co at 2.60–2.87 Å, 6 Fe at 2.60 Å, 1 Nd at 3.06 Å
V ×2; neighbours 1 V at 2.33 Å, 8 Co at 2.60–2.88 Å, 4 Fe at 2.60 Å, 1 Nd at 3.03 Å
Fe ×8; neighbours 3 Fe at 2.34–2.45 Å, 5 Co at 2.41–2.59 Å, 2 V at 2.60–2.62 Å, 2 Nd at 3.20–3.24 Å
Fe ×2; neighbours 4 Fe at 2.45 Å, 4 Co at 2.57–2.72 Å, 2 V at 2.60 Å, 2 Nd at 3.04 Å
Co ×4; neighbours 5 Fe at 2.41–2.72 Å, 2 V at 2.60 Å, 3 Co at 2.61–2.72 Å, 2 Nd at 3.04 Å
Co ×2; neighbours 4 Fe at 2.43 Å, 4 Co at 2.60–2.72 Å, 2 V at 2.61 Å, 2 Nd at 3.01 Å
Co ×4; neighbours 4 Co at 2.37–2.61 Å, 5 Fe at 2.57–2.59 Å, 4 V at 2.87 Å, 1 Nd at 3.08 Å
Volume 168.4 Å³ per formula unit, formation energy -8 kcal/mol